Relaxed crystal structures (calculated, from a machine-learned potential, ±1.2 kcal/mol per atom)

### MnRhAs
Space group P-62m (No. 189), 9 atoms in the conventional cell
Cell: a = 6.454 Å, c = 3.696 Å
Mn ×3 at 0.4093 0.4093 0.0000
As ×1 at 0.0000 0.0000 0.0000
As ×2 at 0.6667 0.3333 0.5000
Rh ×3 at 0.2542 0.0000 0.5000
Volume 44.4 Å³ per formula unit, formation energy -35 kcal/mol
Same arrangement of atoms: MgHoTl, MgLuTl, NaSrP, PrAuIn

---

### MnRuAs
Space group P-62m (No. 189), 9 atoms in the conventional cell
Cell: a = 6.490 Å, c = 3.616 Å
Mn ×3 at 0.5950 0.0000 0.5000
As ×2 at 0.3333 0.6667 0.0000
As ×1 at 0.0000 0.0000 0.5000
Ru ×3 at 0.0000 0.2563 0.0000
Volume 44.0 Å³ per formula unit, formation energy -24 kcal/mol
Same arrangement of atoms: TiMnAs